## Lowest-energy products of mixtures of solids, 0 K (computed)

10 Mn3N2 + 12 Ta → Mn2N + 7 Mn4N + 12 TaN   -2016 ± 300 kJ/mol
WBr6 + 2 Ac → W + 2 AcBr3   -1544 ± 17 kJ/mol
Tm2Te3 + Ni: no products of lower energy found
AlI3 + ErI3: no products of lower energy found

---

ZrO2 + Tl2O3: no products of lower energy found

3 PuTe2 + 4 La -> Pu + 4 LaTe + 2 PuTe
Formation energies (eV): PuTe2 −3.85; La 0.00; Pu 0.00; LaTe −3.56; PuTe −2.89.
ΔE = 1×(0.00) + 4×(−3.56) + 2×(−2.89) − 3×(−3.85) − 4×(0.00) = −8.47 ± 0.5 eV

BeF2 + TcF4: no products of lower energy found

TcBr4 + Hf -> Tc + HfBr4
Formation energies (eV): TcBr4 −2.166; Hf 0.000; Tc 0.000; HfBr4 −7.345.
ΔE = 1×(0.000) + 1×(−7.345) − 1×(−2.166) − 1×(0.000) ≈ −5.18 ± 0.12 eV

TaI5 + PdI2: no products of lower energy found

BeCl2 + GdCl3: no products of lower energy found

---

HfI4 + TmI3: no products of lower energy found
La2Se3 + Be: no products of lower energy found
5 MnO2 + 5 Ce ⟶ 4 Mn + Ce5O9 + MnO   −687 ± 9 kcal/mol
3 MnS + 2 Dy ⟶ 3 Mn + Dy2S3   −120 ± 6 kcal/mol
NdF3 + Tc: no products of lower energy found
MnSe + ThSe2 ⟶ MnThSe3   −1 ± 3 kcal/mol

---

La2S3 + K → LaS + KLaS2   -0.99 ± 0.2 eV
MnSe + Mo: no products of lower energy found
MnS + RuS2: no products of lower energy found
3 SbF5 + Rh → RhF3 + 3 SbF4   -0.80 ± 0.4 eV
SrSe + Ag: no products of lower energy found
Hg2Br2 + HfBr4: no products of lower energy found
PbF4 + Zr → Pb + ZrF4   -10.54 ± 0.12 eV
3 Cs2O + 2 Lu → 6 Cs + Lu2O3   -9.32 ± 0.2 eV
2 FeBr3 + WBr4 → 2 FeBr2 + WBr6   -0.10 ± 0.09 eV
HfF4 + Pd: no products of lower energy found